# Crystal structures (calculated, ±0.05 eV per atom)

### NbTe4
Space group P4/mcc (No. 124), 10 atoms in the conventional cell
Cell: a = 6.486 Å, c = 6.739 Å
Nb ×2; neighbours 8 Te at 2.88 Å, 2 Nb at 3.37 Å
Te ×8; neighbours 2 Nb at 2.88 Å, 3 Te at 2.90–3.31 Å
Volume 141.7 Å³ per formula unit, formation energy -1.92 eV per formula unit
Same arrangement of atoms: TaTe4

### KLiMg6O7
Space group P4mm (No. 99), 15 atoms in the conventional cell
Cell: a = 4.493 Å, c = 8.058 Å
K ×1; neighbours 5 O at 2.26–2.39 Å
Li ×1; neighbours 5 O at 1.76–2.27 Å
Mg ×1; neighbours 6 O at 1.99–2.25 Å
Mg ×1; neighbours 6 O at 1.99–2.25 Å
Mg ×2; neighbours 4 O at 1.88–2.25 Å
Mg ×2; neighbours 6 O at 2.10–2.25 Å
O ×1; neighbours 1 Li at 1.76 Å, 4 Mg at 2.25 Å, 1 K at 2.39 Å
O ×1; neighbours 6 Mg at 2.04–2.25 Å
O ×1; neighbours 6 Mg at 1.99–2.25 Å
O ×2; neighbours 4 Mg at 1.93–2.25 Å, 2 K at 2.26 Å
O ×2; neighbours 4 Mg at 1.88–2.25 Å, 2 Li at 2.27 Å
Volume 162.7 Å³ per formula unit, formation energy -35.58 eV per formula unit

### LiAgF2
Space group Pmn2_1 (No. 31), 8 atoms in the conventional cell
Cell: a = 3.112 Å, b = 6.609 Å, c = 4.969 Å
Li ×2; neighbours 4 F at 1.84–1.86 Å
Ag ×2; neighbours 5 F at 2.28–2.56 Å
F ×2; neighbours 3 Li at 1.86 Å, 1 Ag at 2.28 Å
F ×2; neighbours 1 Li at 1.84 Å, 4 Ag at 2.37–2.56 Å
Volume 51.1 Å³ per formula unit, formation energy -8.34 eV per formula unit

### CePdGa
Space group Pnma (No. 62), 12 atoms in the conventional cell
Cell: a = 7.054 Å, b = 4.507 Å, c = 7.663 Å
Ce ×4; neighbours 6 Pd at 2.89–3.48 Å, 6 Ga at 3.10–3.26 Å, 6 Ce at 3.62–4.51 Å
Ga ×4; neighbours 4 Pd at 2.63–2.73 Å, 6 Ce at 3.10–3.26 Å
Pd ×4; neighbours 4 Ga at 2.63–2.73 Å, 6 Ce at 2.89–3.48 Å
Volume 60.9 Å³ per formula unit, formation energy -2.77 eV per formula unit

### BiSI
Space group Pnma (No. 62), 12 atoms in the conventional cell
Cell: a = 8.478 Å, b = 4.148 Å, c = 10.174 Å
Bi ×4; neighbours 3 S at 2.59–2.74 Å, 4 I at 3.20–3.71 Å
S ×4; neighbours 3 Bi at 2.59–2.74 Å
I ×4; neighbours 4 Bi at 3.20–3.71 Å
Volume 89.4 Å³ per formula unit, formation energy -1.12 eV per formula unit

### LiMnF3
Space group C2/m (No. 12), 20 atoms in the conventional cell
Cell: a = 9.742 Å, b = 7.283 Å, c = 2.989 Å, β = 92.10 °
Li ×4; neighbours 4 F at 1.84–1.90 Å
Mn ×4; neighbours 6 F at 2.14–2.16 Å
F ×4; neighbours 2 Li at 1.90 Å, 2 Mn at 2.14 Å
F ×8; neighbours 1 Li at 1.84 Å, 2 Mn at 2.14–2.16 Å
Volume 53.0 Å³ per formula unit, formation energy -15.00 eV per formula unit


### CeH12N5F4
Space group P4/ncc (No. 130), 88 atoms in the conventional cell, origin choice 2
Cell: a = 8.998 Å, c = 10.740 Å
Ce ×4 at 0.2500 0.7500 0.2500; neighbours 4 F at 2.16 Å, 4 N at 2.59 Å
H ×16 at 0.0245 0.6756 0.4576; neighbours 1 N at 1.02 Å
H ×16 at 0.9948 0.5398 0.3591; neighbours 1 N at 1.02 Å
H ×16 at 0.9300 0.7064 0.3289; neighbours 1 N at 1.01 Å
N ×16 at 0.0175 0.6504 0.3652; neighbours 3 H at 1.01 Å, 1 Ce at 2.59 Å
N ×4 at 0.2500 0.2500 0.3807
F ×16 at 0.1720 0.9261 0.3698; neighbours 1 Ce at 2.16 Å
Volume 217.4 Å³ per formula unit, formation energy -20.25 eV per formula unit
Same arrangement of atoms: UH12N5F4, ZrH12N5F4

---

### CaCuO2
Space group Cmmm (No. 65), 16 atoms in the conventional cell
Cell: a = 5.406 Å, b = 11.018 Å, c = 3.135 Å
Ca ×4 at 0.0000 0.3648 0.5000; neighbours 8 O at 2.43–2.54 Å
Cu ×4 at 0.5000 0.3777 0.0000; neighbours 4 O at 1.92–1.95 Å
O ×4 at 0.2500 0.2500 0.0000; neighbours 2 Cu at 1.95 Å, 4 Ca at 2.43 Å
O ×4 at 0.7536 0.5000 0.0000; neighbours 2 Cu at 1.92 Å, 4 Ca at 2.54 Å
Volume 46.7 Å³ per formula unit, formation energy -7.99 eV per formula unit

---

### ScPtSb
Space group F-43m (No. 216), 12 atoms in the conventional cell
Cell: a = 6.303 Å
Sc ×4 at 0.7500 0.2500 0.2500; neighbours 4 Pt at 2.73 Å, 6 Sb at 3.15 Å
Sb ×4 at 0.7500 0.7500 0.2500; neighbours 4 Pt at 2.73 Å, 6 Sc at 3.15 Å
Pt ×4 at 0.5000 0.5000 0.5000; neighbours 4 Sb at 2.73 Å, 4 Sc at 2.73 Å
Volume 62.6 Å³ per formula unit, formation energy -3.69 eV per formula unit
Same arrangement of atoms: CaNiTe, NbCoSn, MgNiBi, TiRhGa

---

### ScZrCo2
Space group Fm-3m (No. 225), 16 atoms in the conventional cell
Cell: a = 6.324 Å
Zr ×4 at 0.0000 0.5000 0.0000; neighbours 8 Co at 2.74 Å, 6 Sc at 3.16 Å
Sc ×4 at 0.0000 0.0000 0.0000; neighbours 8 Co at 2.74 Å, 6 Zr at 3.16 Å
Co ×8 at 0.2500 0.2500 0.2500; neighbours 4 Sc at 2.74 Å, 4 Zr at 2.74 Å, 6 Co at 3.16 Å
Volume 63.2 Å³ per formula unit, formation energy -1.52 eV per formula unit
Same arrangement of atoms: ScAu2In, MnTc2As, HfIr2Zn, Hf2IrPd